E2Rh3Ge5 in C2/c (No. 15): E = Sm, Tb, Dy, Ho, Er and Tm (computed, from a machine-learned potential, ±5 kJ/mol per atom)

| compound | a (Å) | b (Å) | c (Å) | β (°) | volume per formula unit (Å³) | formation energy (kJ/mol) |
| --- | --- | --- | --- | --- | --- | --- |
| Sm2Rh3Ge5 | 11.375 | 12.075 | 5.854 | 118.8 | 176.1 | -855 |
| Tb2Rh3Ge5 | 11.298 | 12.021 | 5.821 | 118.6 | 173.5 | -833 |
| Dy2Rh3Ge5 | 11.277 | 12.016 | 5.809 | 118.5 | 172.9 | -827 |
| Ho2Rh3Ge5 | 11.250 | 12.013 | 5.796 | 118.4 | 172.2 | -820 |
| Er2Rh3Ge5 | 11.223 | 12.009 | 5.783 | 118.4 | 171.5 | -807 |
| Tm2Rh3Ge5 | 11.204 | 12.013 | 5.770 | 118.2 | 171.0 | -789 |